# Relaxed crystal structures (calculated, ±0.05 eV/atom)

### Li2FePO4F
Space group Pnma (No. 62), 72 atoms in the conventional cell
Cell: a = 10.356 Å, b = 6.458 Å, c = 10.845 Å
Li ×4 at 0.5236 0.2500 0.7272
Li ×4 at 0.7317 0.7500 0.9164
Li ×8 at 0.7398 0.0118 0.6659
Fe ×4 at 0.5000 0.5000 0.0000
Fe ×4 at 0.5000 0.5000 0.5000
P ×4 at 0.5176 0.2500 0.2556
P ×4 at 0.7446 0.2500 0.9178
O ×4 at 0.5330 0.7500 0.8781
O ×8 at 0.5390 0.5578 0.6799
O ×4 at 0.6080 0.7500 0.4347
O ×4 at 0.6656 0.2500 0.2567
O ×8 at 0.6918 0.0555 0.9833
O ×4 at 0.7120 0.2500 0.7810
F ×4 at 0.5560 0.7500 0.1200
F ×4 at 0.6339 0.2500 0.5310
Volume 90.7 Å³ per formula unit, formation energy -2.547 eV/atom

### Mg2Ti2O5
Space group Cc (No. 9), 36 atoms in the conventional cell
Cell: a = 14.151 Å, b = 5.213 Å, c = 5.505 Å, β = 108.84 °
Mg ×4 at 0.1391 0.7477 0.3567
Mg ×4 at 0.9013 0.2201 0.5289
Ti ×4 at 0.7501 0.2681 0.0285
Ti ×4 at 0.0276 0.7370 0.6739
O ×4 at 0.7738 0.3962 0.3815
O ×4 at 0.1776 0.4155 0.2183
O ×4 at 0.0925 0.9222 0.9949
O ×4 at 0.8911 0.1260 0.1593
O ×4 at 0.9970 0.5986 0.3220
Volume 96.1 Å³ per formula unit, formation energy -2.998 eV/atom

### BiO2
Space group P1 (No. 1), 36 atoms in the conventional cell
Cell: a = 6.718 Å, b = 7.704 Å, c = 12.773 Å, α = 75.30 °, β = 81.27 °, γ = 66.10 °
Bi ×1 at 0.8792 0.4963 0.2464
Bi ×1 at 0.4381 0.9243 0.1661
Bi ×1 at 0.5541 0.0022 0.4559
Bi ×1 at 0.4020 0.4605 0.1997
Bi ×1 at 0.1533 0.4579 0.4713
Bi ×1 at 0.8547 0.8155 0.6630
Bi ×1 at 0.8799 0.0649 0.1887
Bi ×1 at 0.0999 0.3752 0.8813
Bi ×1 at 0.0440 0.0662 0.4489
Bi ×1 at 0.5047 0.9455 0.8663
Bi ×1 at 0.5396 0.5647 0.7746
Bi ×1 at 0.0589 0.7835 0.9827
O ×1 at 0.3145 0.7257 0.0890
O ×1 at 0.5323 0.6071 0.2765
O ×1 at 0.7449 0.3878 0.1423
O ×1 at 0.7780 0.7953 0.1832
O ×1 at 0.8996 0.3862 0.4272
O ×1 at 0.0562 0.1899 0.2796
O ×1 at 0.2398 0.1339 0.5388
O ×1 at 0.1144 0.5857 0.2994
O ×1 at 0.1366 0.4626 0.1193
O ×1 at 0.3721 0.9084 0.3867
O ×1 at 0.4450 0.2929 0.3767
O ×1 at 0.5366 0.1631 0.1915
O ×1 at 0.5047 0.8660 0.7160
O ×1 at 0.7339 0.7341 0.5466
O ×1 at 0.7359 0.0930 0.5499
O ×1 at 0.6179 0.6350 0.9061
O ×1 at 0.8552 0.9643 0.3621
O ×1 at 0.9474 0.5194 0.7317
O ×1 at 0.8275 0.9202 0.7982
O ×1 at 0.1351 0.7997 0.5696
O ×1 at 0.1725 0.0117 0.9054
O ×1 at 0.2290 0.6001 0.8678
O ×1 at 0.3935 0.2441 0.8001
O ×1 at 0.5786 0.9870 0.0024
Volume 48.6 Å³ per formula unit, formation energy -0.829 eV/atom

### KCaHSiO4
Space group P2_1 (No. 4), 16 atoms in the conventional cell
Cell: a = 5.526 Å, b = 7.426 Å, c = 5.587 Å, β = 118.85 °
K ×2 at 0.3548 0.7662 0.7195
Ca ×2 at 0.9947 0.5141 0.0064
Si ×2 at 0.6779 0.7546 0.3709
H ×2 at 0.9566 0.9954 0.4575
O ×2 at 0.3446 0.7648 0.2134
O ×2 at 0.8126 0.7604 0.7009
O ×2 at 0.8008 0.5895 0.2739
O ×2 at 0.8066 0.9379 0.2879
Volume 100.4 Å³ per formula unit, formation energy -2.720 eV/atom

### Hf3NiSb7
Space group Pnma (No. 62), 44 atoms in the conventional cell
Cell: a = 17.295 Å, b = 3.916 Å, c = 14.281 Å
Hf ×4 at 0.3471 0.7500 0.3104
Hf ×4 at 0.3706 0.7500 0.0284
Hf ×4 at 0.3928 0.7500 0.5903
Ni ×4 at 0.4367 0.7500 0.8106
Sb ×4 at 0.0215 0.7500 0.2024
Sb ×4 at 0.0375 0.7500 0.4231
Sb ×4 at 0.0709 0.7500 0.9404
Sb ×4 at 0.0924 0.7500 0.6751
Sb ×4 at 0.2285 0.7500 0.1480
Sb ×4 at 0.2483 0.7500 0.4798
Sb ×4 at 0.2884 0.7500 0.8178
Volume 241.8 Å³ per formula unit, formation energy -0.520 eV/atom

### NiCd5
Space group Cmm2 (No. 35), 96 atoms in the conventional cell
Cell: a = 13.708 Å, b = 13.806 Å, c = 9.810 Å
Cd ×8 at 0.1778 0.1823 0.4994
Cd ×2 at 0.0000 0.0000 0.1442
Cd ×2 at 0.0000 0.0000 0.8640
Cd ×4 at 0.0000 0.7935 0.0223
Cd ×8 at 0.8571 0.6758 0.7271
Cd ×4 at 0.2902 0.0000 0.0674
Cd ×8 at 0.8919 0.6272 0.2514
Cd ×4 at 0.0000 0.1545 0.3430
Cd ×4 at 0.8441 0.0000 0.6528
Cd ×4 at 0.0000 0.3373 0.5102
Cd ×8 at 0.8196 0.1699 0.1813
Cd ×4 at 0.6568 0.0000 0.5293
Cd ×8 at 0.8248 0.1337 0.8752
Cd ×4 at 0.0000 0.8417 0.6706
Cd ×4 at 0.1689 0.0000 0.3483
Cd ×4 at 0.0000 0.4002 0.9303
Ni ×4 at 0.6653 0.0000 0.8154
Ni ×8 at 0.1667 0.6873 0.0017
Ni ×2 at 0.0000 0.5000 0.6873
Ni ×2 at 0.0000 0.5000 0.3808
Volume 116.0 Å³ per formula unit, formation energy -0.002 eV/atom

### V2O5
Space group P1 (No. 1), 105 atoms in the conventional cell
Cell: a = 11.092 Å, b = 11.748 Å, c = 12.418 Å, α = 91.90 °, β = 94.20 °, γ = 98.99 °
V: neighbours 4 to 6 O at 1.57–2.66 Å, 0 to 1 V at 2.74 Å
O: neighbours 1 to 3 V at 1.57–2.66 Å
Volume 106.2 Å³ per formula unit, formation energy -2.219 eV/atom

### Li3Mn2Si2O8
Space group P1 (No. 1), 15 atoms in the conventional cell
Cell: a = 4.970 Å, b = 5.328 Å, c = 6.245 Å, α = 91.86 °, β = 90.17 °, γ = 91.19 °
Li ×1 at 0.4805 0.6650 0.7455
Li ×1 at 0.4853 0.6675 0.2472
Li ×1 at 0.0087 0.3276 0.2535
Mn ×1 at 0.9710 0.8179 0.9910
Mn ×1 at 0.5112 0.1789 0.5116
Si ×1 at 0.4940 0.1655 0.0064
Si ×1 at 0.0093 0.8440 0.4919
O ×1 at 0.8223 0.1280 0.0247
O ×1 at 0.3712 0.8739 0.9979
O ×1 at 0.4252 0.3236 0.8007
O ×1 at 0.8794 0.7251 0.7099
O ×1 at 0.9140 0.1280 0.4789
O ×1 at 0.3345 0.8201 0.4983
O ×1 at 0.9009 0.6866 0.2708
O ×1 at 0.3968 0.3171 0.2216
Volume 165.2 Å³ per formula unit, formation energy -2.570 eV/atom